# Crystal structures (calculated, from a machine-learned potential, ±0.7 kcal/mol per atom)

Na2Mo2As3O16
Space group P1 (No. 1), 46 atoms in the conventional cell
Cell: a = 7.859 Å, b = 9.367 Å, c = 10.785 Å, α = 107.42 °, β = 104.42 °, γ = 99.92 °
Na ×1 at 0.0863 0.9070 0.0900; neighbours 7 O at 2.31–2.99 Å
Na ×1 at 0.9070 0.1192 0.8774; neighbours 8 O at 2.41–2.98 Å
Na ×1 at 0.7674 0.5832 0.6976; neighbours 7 O at 2.32–2.78 Å
Na ×1 at 0.4363 0.5040 0.4014; neighbours 6 O at 2.29–2.68 Å
Mo ×1 at 0.4444 0.1537 0.0987; neighbours 6 O at 1.69–2.29 Å
Mo ×1 at 0.5807 0.8771 0.8947; neighbours 6 O at 1.70–2.24 Å
Mo ×1 at 0.2453 0.0505 0.7936; neighbours 6 O at 1.69–2.30 Å
Mo ×1 at 0.7380 0.9481 0.2091; neighbours 6 O at 1.70–2.43 Å
As ×1 at 0.8989 0.7824 0.5320; neighbours 3 O at 1.69–1.86 Å
As ×1 at 0.0892 0.1765 0.4654; neighbours 3 O at 1.77–1.81 Å
As ×1 at 0.2176 0.6307 0.6690; neighbours 3 O at 1.77–1.86 Å
As ×1 at 0.7961 0.3656 0.3604; neighbours 3 O at 1.76–1.83 Å
As ×1 at 0.4651 0.8687 0.5733; neighbours 3 O at 1.78–1.85 Å
As ×1 at 0.4553 0.1623 0.4161; neighbours 3 O at 1.74–1.83 Å
O ×1 at 0.3589 0.0920 0.2383; neighbours 1 As at 1.74 Å, 1 Mo at 1.99 Å, 1 Na at 2.35 Å
O ×1 at 0.6201 0.9255 0.7428; neighbours 1 As at 1.79 Å, 1 Mo at 1.91 Å, 1 Na at 2.42 Å
O ×1 at 0.4650 0.3467 0.1584; neighbours 1 Mo at 1.69 Å, 1 Na at 2.68 Å
O ×1 at 0.5731 0.6850 0.8377; neighbours 1 Mo at 1.70 Å, 1 Na at 2.51 Å
O ×1 at 0.1992 0.0560 0.9663; neighbours 2 Mo at 1.96–1.97 Å, 2 Na at 2.41–2.50 Å
O ×1 at 0.8073 0.9714 0.0072; neighbours 2 Mo at 1.78–2.43 Å, 2 Na at 2.40 Å
O ×1 at 0.4989 0.0992 0.9215; neighbours 3 Mo at 2.00–2.24 Å
O ×1 at 0.5108 0.9187 0.0647; neighbours 3 Mo at 1.97–2.29 Å
O ×1 at 0.2340 0.2323 0.8051; neighbours 1 Mo at 1.69 Å, 1 Na at 2.98 Å
O ×1 at 0.7622 0.7656 0.1522; neighbours 1 Mo at 1.70 Å, 1 Na at 2.99 Å
O ×1 at 0.9976 0.9430 0.7021; neighbours 1 As at 1.86 Å, 1 Mo at 1.88 Å, 1 Na at 2.45 Å
O ×1 at 0.9950 0.0559 0.2891; neighbours 1 As at 1.78 Å, 1 Mo at 1.94 Å, 1 Na at 2.53 Å
O ×1 at 0.3037 0.8192 0.7972; neighbours 1 As at 1.77 Å, 2 Mo at 2.06–2.30 Å
O ×1 at 0.7119 0.1857 0.2230; neighbours 1 As at 1.76 Å, 2 Mo at 2.11–2.23 Å
O ×1 at 0.3172 0.9866 0.6379; neighbours 1 As at 1.85 Å, 1 Mo at 1.87 Å
O ×1 at 0.6825 0.9663 0.3555; neighbours 1 Mo at 1.71 Å
O ×1 at 0.6887 0.7066 0.5329; neighbours 1 As at 1.69 Å, 2 Na at 2.29–2.41 Å
O ×1 at 0.2964 0.2785 0.4513; neighbours 2 As at 1.81–1.83 Å, 1 Na at 2.48 Å
O ×1 at 0.9956 0.6430 0.5948; neighbours 2 As at 1.77–1.83 Å, 1 Na at 2.40 Å
O ×1 at 0.9800 0.3268 0.4670; neighbours 2 As at 1.77 Å
O ×1 at 0.3275 0.6845 0.5492; neighbours 2 As at 1.78–1.86 Å, 1 Na at 2.39 Å
O ×1 at 0.6274 0.3370 0.4473; neighbours 2 As at 1.82–1.83 Å, 2 Na at 2.42–2.78 Å
O ×1 at 0.8910 0.4901 0.0029; neighbours 1 O at 1.23 Å
O ×1 at 0.9711 0.4073 0.9417; neighbours 1 O at 1.23 Å, 1 Na at 2.50 Å
O ×1 at 0.2608 0.7347 0.2102; neighbours 1 O at 1.21 Å, 1 Na at 2.70 Å
O ×1 at 0.6531 0.2500 0.7337; neighbours 1 O at 1.21 Å, 1 Na at 2.89 Å
O ×1 at 0.9702 0.6650 0.9177; neighbours 1 O at 1.30 Å, 2 Na at 2.31 Å
O ×1 at 0.0650 0.2892 0.1559; neighbours 1 O at 1.21 Å, 1 Na at 2.77 Å
O ×1 at 0.0554 0.5757 0.8552; neighbours 1 O at 1.30 Å, 1 Na at 2.50 Å
O ×1 at 0.1142 0.4213 0.2359; neighbours 1 O at 1.21 Å, 1 Na at 2.54 Å
O ×1 at 0.5894 0.3594 0.7632; neighbours 1 O at 1.21 Å, 1 Na at 2.69 Å
O ×1 at 0.3492 0.6526 0.1630; neighbours 1 O at 1.21 Å
Volume 353.5 Å³ per formula unit, formation energy -720 kcal/mol

Li2MnVP3O12
Space group P-1 (No. 2), 38 atoms in the conventional cell
Cell: a = 8.093 Å, b = 8.295 Å, c = 8.635 Å, α = 117.55 °, β = 90.51 °, γ = 117.99 °
Li ×2 at 0.9156 0.5878 0.8540; neighbours 4 O at 1.92–2.04 Å
Li ×2 at 0.6642 0.9261 0.8582; neighbours 4 O at 1.93–2.11 Å
Mn ×2 at 0.6475 0.2981 0.9425; neighbours 6 O at 1.90–2.18 Å
V ×2 at 0.1440 0.2796 0.4338; neighbours 6 O at 1.83–2.03 Å
P ×2 at 0.2440 0.7737 0.7489; neighbours 4 O at 1.50–1.57 Å
P ×2 at 0.9577 0.2070 0.7526; neighbours 4 O at 1.52–1.55 Å
P ×2 at 0.5322 0.4981 0.7503; neighbours 4 O at 1.51–1.54 Å
O ×2 at 0.2095 0.7548 0.9204; neighbours 1 P at 1.57 Å, 1 Mn at 1.97 Å, 2 Li at 2.01–2.11 Å
O ×2 at 0.0922 0.8263 0.7165; neighbours 1 P at 1.55 Å, 1 V at 1.85 Å
O ×2 at 0.4504 0.9500 0.7924; neighbours 1 P at 1.50 Å, 1 Li at 1.94 Å, 1 Mn at 2.18 Å
O ×2 at 0.8074 0.2766 0.7774; neighbours 1 P at 1.55 Å, 1 Mn at 1.94 Å, 1 Li at 2.04 Å
O ×2 at 0.1360 0.3677 0.9180; neighbours 1 P at 1.52 Å, 1 Li at 1.92 Å, 1 Mn at 2.13 Å
O ×2 at 0.5028 0.6778 0.8869; neighbours 1 P at 1.54 Å, 1 Mn at 1.92 Å, 1 Li at 1.99 Å
O ×2 at 0.1872 0.5589 0.5849; neighbours 1 P at 1.51 Å, 1 V at 1.90 Å
O ×2 at 0.8617 0.9853 0.7336; neighbours 1 P at 1.55 Å, 1 Li at 1.93 Å, 1 V at 1.97 Å
O ×2 at 0.0093 0.1865 0.5789; neighbours 1 P at 1.52 Å, 1 V at 1.87 Å
O ×2 at 0.5066 0.3422 0.8057; neighbours 1 P at 1.51 Å, 1 Mn at 1.90 Å
O ×2 at 0.7362 0.6149 0.7319; neighbours 1 P at 1.53 Å, 1 Li at 1.94 Å, 1 V at 2.03 Å
O ×2 at 0.3815 0.3713 0.5638; neighbours 1 P at 1.54 Å, 1 V at 1.83 Å
Volume 217.3 Å³ per formula unit, formation energy -1092 kcal/mol

HgN2Cl2
Space group P-1 (No. 2), 5 atoms in the conventional cell
Cell: a = 3.972 Å, b = 6.270 Å, c = 6.305 Å, α = 109.66 °, β = 95.47 °, γ = 94.58 °
Hg ×1 at 0.0000 0.0000 0.0000; neighbours 4 Cl at 2.28–3.11 Å
N ×2 at 0.0055 0.2939 0.7049
Cl ×2 at 0.5719 0.7522 0.7506; neighbours 2 Hg at 2.28–3.11 Å
Volume 146.2 Å³ per formula unit, formation energy 177 kcal/mol

Li2Ge2O5
Space group Ccc2 (No. 37), 36 atoms in the conventional cell
Cell: a = 5.924 Å, b = 15.233 Å, c = 4.934 Å
Li ×8 at 0.3502 0.0552 0.3960; neighbours 4 O at 1.92–2.01 Å
Ge ×8 at 0.1602 0.1459 0.9007; neighbours 4 O at 1.69–1.78 Å
O ×8 at 0.6609 0.0667 0.5090; neighbours 1 Ge at 1.69 Å, 3 Li at 1.92–1.94 Å
O ×4 at 0.7500 0.2500 0.4907; neighbours 2 Ge at 1.73 Å
O ×8 at 0.6122 0.3652 0.0489; neighbours 2 Ge at 1.77 Å, 1 Li at 2.01 Å
Volume 111.3 Å³ per formula unit, formation energy -447 kcal/mol

LaCl3O12
Space group P6_3/m (No. 176), 32 atoms in the conventional cell
Cell: a = 9.285 Å, c = 5.926 Å
La ×2 at 0.6667 0.3333 0.2500; neighbours 9 O at 2.51–2.54 Å, 9 Cl at 3.76–3.85 Å
Cl ×6 at 0.7110 0.6166 0.7500; neighbours 4 O at 1.40–1.45 Å, 3 La at 3.76–3.85 Å
O ×6 at 0.8048 0.7905 0.7500; neighbours 1 Cl at 1.40 Å
O ×6 at 0.4664 0.4442 0.2500; neighbours 1 Cl at 1.45 Å, 1 La at 2.54 Å
O ×12 at 0.7489 0.5491 0.5534; neighbours 1 Cl at 1.45 Å, 1 La at 2.51 Å
Volume 221.3 Å³ per formula unit, formation energy -233 kcal/mol
Same arrangement of atoms: PrCl3O12

Fe4V2Mo3O20
Space group P4_122 (No. 91), 116 atoms in the conventional cell
Cell: a = 9.518 Å, c = 17.078 Å
V ×4 at 0.0000 0.6669 0.0000; neighbours 4 O at 1.66–1.79 Å
V ×4 at 0.5000 0.1636 0.0000; neighbours 4 O at 1.66–1.79 Å
Fe ×8 at 0.5933 0.7542 0.3118; neighbours 6 O at 1.95–2.03 Å
Fe ×8 at 0.0935 0.7509 0.1891; neighbours 6 O at 1.97–2.01 Å
Mo ×4 at 0.5000 0.6630 0.0000; neighbours 4 O at 1.75 Å
Mo ×8 at 0.7638 0.9005 0.1560; neighbours 4 O at 1.75–1.78 Å
O ×8 at 0.7369 0.5969 0.3209; neighbours 1 V at 1.79 Å, 2 Fe at 2.01–2.03 Å
O ×8 at 0.0926 0.7657 0.0727; neighbours 1 V at 1.79 Å, 2 Fe at 1.99–2.01 Å
O ×8 at 0.7637 0.8709 0.0542; neighbours 1 Mo at 1.76 Å, 1 Fe at 2.00 Å
O ×8 at 0.9407 0.6096 0.2017; neighbours 1 V at 1.66 Å, 1 Fe at 1.99 Å
O ×8 at 0.7145 0.9241 0.3265; neighbours 1 Mo at 1.76 Å, 1 Fe at 2.00 Å
O ×8 at 0.6120 0.5540 0.0542; neighbours 1 Mo at 1.75 Å, 1 Fe at 1.95 Å
O ×8 at 0.9355 0.8856 0.1925; neighbours 1 Mo at 1.75 Å, 1 Fe at 1.98 Å
O ×8 at 0.2313 0.5966 0.1843; neighbours 1 Mo at 1.77 Å, 1 Fe at 1.97 Å
O ×8 at 0.6487 0.7756 0.1994; neighbours 1 Mo at 1.78 Å, 1 Fe at 2.00 Å
O ×8 at 0.8873 0.5648 0.0471; neighbours 1 V at 1.66 Å, 1 Fe at 1.98 Å
Volume 386.8 Å³ per formula unit, formation energy -1307 kcal/mol

LiMnP3O9
Space group Pnma (No. 62), 56 atoms in the conventional cell
Cell: a = 9.193 Å, b = 7.231 Å, c = 12.326 Å
Li ×4 at 0.4505 0.2500 0.9865; neighbours 3 O at 1.89–1.95 Å
Mn ×4 at 0.0274 0.2500 0.7248; neighbours 6 O at 2.07–2.28 Å
P ×8 at 0.2429 0.0461 0.3553; neighbours 4 O at 1.47–1.60 Å
P ×4 at 0.8014 0.2500 0.9557; neighbours 4 O at 1.46–1.60 Å
O ×8 at 0.1584 0.0253 0.7711; neighbours 1 P at 1.47 Å, 1 Mn at 2.10 Å
O ×8 at 0.3912 0.0604 0.8828; neighbours 1 P at 1.49 Å, 1 Li at 1.95 Å, 1 Mn at 2.28 Å
O ×8 at 0.8335 0.0801 0.0355; neighbours 2 P at 1.60 Å
O ×4 at 0.1902 0.2500 0.3242; neighbours 2 P at 1.60 Å
O ×4 at 0.4084 0.2500 0.6323; neighbours 1 P at 1.46 Å, 1 Mn at 2.07 Å
O ×4 at 0.6426 0.2500 0.9310; neighbours 1 P at 1.49 Å, 1 Li at 1.89 Å, 1 Mn at 2.19 Å
Volume 204.8 Å³ per formula unit, formation energy -794 kcal/mol

Na3InHf3P6O24
Space group P1 (No. 1), 111 atoms in the conventional cell
Cell: a = 8.801 Å, b = 8.836 Å, c = 22.410 Å, α = 90.06 °, β = 90.04 °, γ = 119.85 °
Na: neighbours 6 to 8 O at 2.33–3.04 Å
Hf: neighbours 6 O at 2.00–2.12 Å
In: neighbours 6 O at 2.05–2.20 Å
P: neighbours 4 O at 1.50–1.56 Å
O: neighbours 1 P at 1.50–1.56 Å, 0 to 1 In at 2.05–2.20 Å, 0 to 2 Na at 2.33–3.04 Å, 0 to 1 Hf at 2.00–2.12 Å
Volume 503.8 Å³ per formula unit, formation energy -2479 kcal/mol